Li2MnFe3O8 polymorphs (calculated, from a machine-learned potential, ±7 meV/atom)

A) C2/m, 138.9 Å³ per formula unit, energy above the lowest 50 meV/atom
   Li: 6 O at 2.08–2.13 Å
   Mn: 6 O at 1.89–1.91 Å
   Fe: 6 O at 1.86–2.03 Å
   O: 2 to 3 Fe at 1.86–2.03 Å, 0 to 1 Mn at 1.89–1.91 Å, 1 to 2 Li at 2.08–2.13 Å
B) P6_3mc, 134.9 Å³ per formula unit, energy above the lowest 46 meV/atom
   Li: 4 O at 1.75–1.97 Å
   Mn: 6 O at 1.92–1.94 Å
   Fe: 6 O at 1.91–2.02 Å
   O: 0 to 1 Mn at 1.92–1.94 Å, 1 Li at 1.75–1.97 Å, 2 to 3 Fe at 1.91–2.02 Å
C) C2, 139.7 Å³ per formula unit, energy above the lowest 0 meV/atom
   Li: 4 O at 1.91–2.03 Å
   Mn: 6 O at 1.87–1.94 Å
   Fe: 6 O at 1.85–2.10 Å
   O: 2 to 3 Fe at 1.85–2.10 Å, 0 to 1 Mn at 1.87–1.94 Å, 1 Li at 1.91–2.03 Å

* * *

Li6MnFe2O6 polymorphs (±10 kJ/mol)

a) C2/m, 132.5 Å³ per formula unit, energy above the lowest 2.6 kJ/mol
   Li: 4 O at 1.93–1.98 Å
   Li: 4 O at 1.89–2.03 Å
   Li: 4 O at 1.90–2.02 Å
   Mn: 6 O at 2.14–2.27 Å
   Fe: 6 O at 2.06–2.28 Å
   O: 4 Li at 1.89–1.98 Å, 1 Mn at 2.14 Å, 2 Fe at 2.26 Å
   O: 4 Li at 1.93–2.03 Å, 1 Fe at 2.08 Å, 2 Mn at 2.27 Å
   O: 4 Li at 1.90–2.02 Å, 3 Fe at 2.06–2.28 Å

b) P-1, 132.5 Å³ per formula unit, energy above the lowest 0.0 kJ/mol
   Li: 4 O at 1.92–2.00 Å
   Li: 4 O at 1.91–2.00 Å
   Li: 4 O at 1.90–2.02 Å
   Mn: 6 O at 2.15–2.27 Å
   Fe: 6 O at 2.04–2.29 Å
   O: 4 Li at 1.92–2.00 Å, 2 Fe at 2.07–2.28 Å, 1 Mn at 2.27 Å
   O: 4 Li at 1.90–2.00 Å, 2 Mn at 2.15–2.25 Å, 1 Fe at 2.27 Å
   O: 4 Li at 1.91–2.02 Å, 3 Fe at 2.04–2.29 Å

* * *

Li4MnFe3O8 polymorphs (±7 meV/atom)

a) P1, 174.9 Å³ per formula unit, energy above the lowest 68 meV/atom
   Li: 4 O at 1.94–2.00 Å
   Mn: 4 O at 1.87–1.91 Å
   Fe: 4 O at 1.86–1.88 Å
   O: 0 to 1 Mn at 1.87–1.91 Å, 1 to 2 Fe at 1.86–1.88 Å, 2 Li at 1.94–2.00 Å

b) C2/m, 143.2 Å³ per formula unit, energy above the lowest 0 meV/atom
   Li: 6 O at 2.06–2.21 Å
   Mn: 6 O at 1.94–2.18 Å
   Fe: 6 O at 1.99–2.06 Å
   O: 2 to 3 Fe at 1.99–2.06 Å, 3 Li at 2.06–2.21 Å, 0 to 1 Mn at 1.94–2.18 Å